## Crystal structure (computed, machine-learned potential, ±0.03 eV/atom)

### Li2Mn7P8O28
Space group C222_1 (No. 20), 180 atoms in the conventional cell
Cell: a = 8.676 Å, b = 9.907 Å, c = 23.856 Å
Li ×8 at 0.3501 0.6979 0.2067
Mn ×8 at 0.1775 0.8503 0.3681
Mn ×4 at 0.0685 0.0000 0.5000
Mn ×4 at 0.5000 0.7772 0.7500
Mn ×8 at 0.4400 0.8606 0.1195
Mn ×4 at 0.3088 0.0000 0.0000
P ×8 at 0.1280 0.9470 0.8779
P ×8 at 0.3854 0.7973 0.4967
P ×8 at 0.3734 0.8606 0.6226
P ×8 at 0.2529 0.9635 0.2324
O ×8 at 0.3814 0.6442 0.4968
O ×8 at 0.2191 0.7965 0.6321
O ×8 at 0.3754 0.7059 0.3695
O ×8 at 0.1630 0.8822 0.2755
O ×8 at 0.0169 0.9939 0.4041
O ×8 at 0.2365 0.8570 0.4751
O ×8 at 0.1264 0.9893 0.1840
O ×8 at 0.2970 0.8981 0.7463
O ×8 at 0.4973 0.7933 0.8443
O ×8 at 0.3838 0.8850 0.2070
O ×8 at 0.4207 0.8438 0.5591
O ×8 at 0.4726 0.8542 0.0324
O ×8 at 0.2748 0.9916 0.9071
O ×8 at 0.3666 0.9879 0.3679
Volume 512.6 Å³ per formula unit, formation energy −2.527 eV/atom